Relaxed crystal structures (calculated, ±1.2 kcal/mol per atom)

ScPd2Cd
Space group Fm-3m (No. 225), 16 atoms in the conventional cell
Cell: a = 6.459 Å
Sc ×4 at 0.5000 0.5000 0.5000; neighbours 8 Pd at 2.80 Å, 6 Cd at 3.23 Å
Cd ×4 at 0.0000 0.0000 0.0000; neighbours 8 Pd at 2.80 Å, 6 Sc at 3.23 Å
Pd ×8 at 0.2500 0.7500 0.2500; neighbours 4 Cd at 2.80 Å, 4 Sc at 2.80 Å, 6 Pd at 3.23 Å
Volume 67.4 Å³ per formula unit, formation energy -73 kcal/mol
Same arrangement of atoms: OsRhAl2, Tc2FeSi, LiPt2In, Ti2MoAl

Gd2CuAu
Space group Fm-3m (No. 225), 16 atoms in the conventional cell
Cell: a = 7.084 Å
Gd ×8 at 0.7500 0.7500 0.2500; neighbours 4 Cu at 3.07 Å, 4 Au at 3.07 Å, 6 Gd at 3.54 Å
Cu ×4 at 0.0000 0.0000 0.0000; neighbours 8 Gd at 3.07 Å
Au ×4 at 0.5000 0.0000 0.0000; neighbours 8 Gd at 3.07 Å
Volume 88.9 Å³ per formula unit, formation energy -45 kcal/mol
Same arrangement of atoms: Eu2AgBi, Y2PdPt, Sm2ZnAl, Eu2CdGe

Li4Ni3TiSn2P6O24
Space group P1 (No. 1), 40 atoms in the conventional cell
Cell: a = 8.280 Å, b = 8.294 Å, c = 9.034 Å, α = 116.39 °, β = 90.36 °, γ = 119.61 °
Li ×1 at 0.1998 0.7788 0.6641; neighbours 4 O at 1.89–2.39 Å
Li ×1 at 0.7102 0.0684 0.1580; neighbours 4 O at 1.87–2.08 Å
Li ×1 at 0.3517 0.4522 0.1631; neighbours 4 O at 1.89–2.05 Å
Li ×1 at 0.1022 0.8127 0.1610; neighbours 4 O at 1.88–2.05 Å
Ti ×1 at 0.1486 0.2891 0.4484; neighbours 6 O at 1.91–2.00 Å
Ni ×1 at 0.8366 0.6843 0.5382; neighbours 6 O at 1.91–2.31 Å
Ni ×1 at 0.6678 0.3466 0.9974; neighbours 5 O at 2.02–2.18 Å
Ni ×1 at 0.3507 0.6975 0.0444; neighbours 6 O at 2.00–2.05 Å
Sn ×1 at 0.9616 0.9500 0.9302; neighbours 3 O at 2.14–2.19 Å
Sn ×1 at 0.5509 0.0870 0.5821; neighbours 3 O at 2.15–2.24 Å
P ×1 at 0.9665 0.5134 0.7672; neighbours 4 O at 1.51–1.55 Å
P ×1 at 0.5397 0.7855 0.7481; neighbours 4 O at 1.51–1.56 Å
P ×1 at 0.7595 0.8046 0.2596; neighbours 4 O at 1.49–1.58 Å
P ×1 at 0.4601 0.2168 0.2606; neighbours 4 O at 1.50–1.59 Å
P ×1 at 0.0459 0.5065 0.2658; neighbours 4 O at 1.51–1.57 Å
P ×1 at 0.2541 0.2150 0.7645; neighbours 4 O at 1.51–1.56 Å
O ×1 at 0.8430 0.3236 0.1358; neighbours 1 P at 1.54 Å, 1 Li at 1.95 Å, 1 Ni at 2.04 Å
O ×1 at 0.8220 0.6730 0.1198; neighbours 1 P at 1.55 Å, 1 Li at 1.95 Å, 1 Ni at 2.02 Å
O ×1 at 0.8789 0.6275 0.7370; neighbours 1 P at 1.55 Å, 1 Ni at 2.12 Å, 1 Sn at 2.17 Å
O ×1 at 0.4680 0.2895 0.1290; neighbours 1 P at 1.54 Å, 1 Li at 1.94 Å, 1 Ni at 2.03 Å
O ×1 at 0.0212 0.4155 0.6047; neighbours 1 P at 1.53 Å, 1 Ti at 2.00 Å, 1 Li at 2.39 Å
O ×1 at 0.8116 0.3326 0.7953; neighbours 1 P at 1.55 Å, 1 Sn at 2.15 Å, 1 Ni at 2.18 Å
O ×1 at 0.7437 0.8566 0.7249; neighbours 1 P at 1.54 Å, 1 Ni at 2.11 Å, 1 Sn at 2.14 Å
O ×1 at 0.4903 0.9463 0.7527; neighbours 1 P at 1.56 Å, 1 Li at 2.01 Å, 1 Sn at 2.24 Å
O ×1 at 0.7965 0.8150 0.4264; neighbours 1 P at 1.49 Å, 1 Ni at 1.91 Å
O ×1 at 0.4647 0.2703 0.7862; neighbours 1 P at 1.55 Å, 1 Ni at 2.17 Å, 1 Sn at 2.19 Å
O ×1 at 0.8881 0.0438 0.2961; neighbours 1 P at 1.58 Å, 1 Ti at 1.95 Å, 1 Li at 2.07 Å
O ×1 at 0.6106 0.3917 0.4324; neighbours 1 P at 1.50 Å, 1 Ni at 1.93 Å
O ×1 at 0.3883 0.5650 0.5909; neighbours 1 P at 1.53 Å, 1 Ti at 1.92 Å
O ×1 at 0.1241 0.9886 0.7451; neighbours 1 P at 1.56 Å, 1 Li at 1.98 Å, 1 Sn at 2.19 Å, 1 Ni at 2.31 Å
O ×1 at 0.5495 0.7237 0.1967; neighbours 1 P at 1.51 Å, 1 Li at 1.89 Å, 1 Ni at 2.00 Å
O ×1 at 0.1865 0.1945 0.5951; neighbours 1 P at 1.53 Å, 1 Ti at 1.91 Å
O ×1 at 0.4709 0.0205 0.1914; neighbours 1 P at 1.51 Å, 1 Li at 1.87 Å, 1 Ni at 2.03 Å
O ×1 at 0.2525 0.1432 0.2908; neighbours 1 P at 1.59 Å, 1 Ti at 1.94 Å, 1 Li at 2.05 Å
O ×1 at 0.1753 0.6514 0.2013; neighbours 1 P at 1.51 Å, 1 Li at 1.88 Å, 1 Ni at 2.05 Å
O ×1 at 0.0371 0.6445 0.4419; neighbours 1 P at 1.52 Å, 1 Li at 1.89 Å, 1 Ni at 1.98 Å
O ×1 at 0.5475 0.7893 0.9169; neighbours 1 P at 1.51 Å, 1 Ni at 2.03 Å, 1 Li at 2.08 Å
O ×1 at 0.1455 0.3989 0.2927; neighbours 1 P at 1.57 Å, 1 Ti at 1.99 Å, 1 Li at 2.05 Å
O ×1 at 0.2369 0.3730 0.9206; neighbours 1 P at 1.51 Å, 1 Ni at 2.05 Å, 1 Li at 2.05 Å
O ×1 at 0.1415 0.6909 0.9237; neighbours 1 P at 1.51 Å, 1 Ni at 2.01 Å, 1 Li at 2.03 Å
Volume 462.4 Å³ per formula unit, formation energy -2166 kcal/mol